Relaxed crystal structures (computed, ±1.2 kcal/mol per atom)

Ca3Mg
Space group Pm-3m (No. 221), 4 atoms in the conventional cell
Cell: a = 5.275 Å
Ca ×3; neighbours 8 Ca at 3.73 Å, 4 Mg at 3.73 Å
Mg ×1; neighbours 12 Ca at 3.73 Å
Volume 146.8 Å³ per formula unit, formation energy 0 kcal/mol

Ba4CuYW2O12
Space group P4/mmm (No. 123), 20 atoms in the conventional cell
Cell: a = 5.855 Å, c = 8.332 Å
Ba ×4; neighbours 12 O at 2.85–3.03 Å
Y ×1; neighbours 6 O at 2.20 Å
Cu ×1; neighbours 6 O at 2.24–2.28 Å
W ×1; neighbours 6 O at 1.89–1.94 Å
W ×1; neighbours 6 O at 1.90–1.96 Å
O ×2; neighbours 1 W at 1.89 Å, 1 Cu at 2.28 Å, 4 Ba at 2.95 Å
O ×2; neighbours 1 W at 1.96 Å, 1 Y at 2.21 Å, 4 Ba at 2.93 Å
O ×4; neighbours 1 W at 1.90 Å, 1 Cu at 2.24 Å, 4 Ba at 2.85 Å
O ×4; neighbours 1 W at 1.94 Å, 1 Y at 2.20 Å, 4 Ba at 3.03 Å
Volume 285.6 Å³ per formula unit, formation energy −1338 kcal/mol

LiInTe2
Space group I-42d (No. 122), 16 atoms in the conventional cell
Cell: a = 6.396 Å, c = 12.476 Å
Li ×4; neighbours 4 Te at 2.72 Å
In ×4; neighbours 4 Te at 2.78 Å
Te ×8; neighbours 2 Li at 2.72 Å, 2 In at 2.78 Å
Volume 127.6 Å³ per formula unit, formation energy −68 kcal/mol

U5O11
Space group R-3m (No. 166), 48 atoms in the conventional cell
Cell: a = 3.839 Å, c = 46.395 Å
U ×6; neighbours 11 O at 2.24–2.62 Å
U ×6; neighbours 8 O at 2.07–2.37 Å
U ×3; neighbours 8 O at 2.29–2.34 Å
O ×6; neighbours 4 U at 2.07–2.50 Å
O ×6; neighbours 4 U at 2.31–2.58 Å
O ×6; neighbours 4 U at 2.29–2.37 Å
O ×6; neighbours 4 U at 2.34 Å
O ×6; neighbours 4 U at 2.24–2.47 Å
O ×3; neighbours 6 U at 2.62 Å
Volume 197.4 Å³ per formula unit, formation energy −1324 kcal/mol

---

Relaxed crystal structures (±0.05 eV/atom)

AgBO3
Space group Amm2 (No. 38), 10 atoms in the conventional cell
Cell: a = 2.678 Å, b = 5.175 Å, c = 8.306 Å
Ag ×2 at 0.5000 0.0000 0.1549; neighbours 5 O at 1.96–2.58 Å, 2 Ag at 2.68 Å
B ×2 at 0.0000 0.0000 0.5483; neighbours 4 O at 1.51 Å
O ×4 at 0.0000 0.7751 0.6650; neighbours 1 B at 1.51 Å, 2 Ag at 1.96 Å
O ×2 at 0.5000 0.0000 0.4655; neighbours 2 B at 1.51 Å, 1 Ag at 2.58 Å
Volume 57.5 Å³ per formula unit, formation energy -1.078 eV/atom

FeNi3
Space group Pm-3m (No. 221), 4 atoms in the conventional cell
Cell: a = 3.529 Å
Fe ×1 at 0.0000 0.0000 0.0000; neighbours 12 Ni at 2.50 Å, 6 Fe at 3.53 Å
Ni ×3 at 0.0000 0.5000 0.5000; neighbours 8 Ni at 2.50 Å, 4 Fe at 2.50 Å
Volume 43.9 Å³ per formula unit, formation energy -0.098 eV/atom
Same arrangement of atoms: TaRh3, DyIr3, LuTl3, CeNd3

Ni2ClO3
Space group Pnma (No. 62), 24 atoms in the conventional cell
Cell: a = 5.669 Å, b = 6.146 Å, c = 8.117 Å
Ni ×4 at 0.0000 0.5000 0.0000; neighbours 4 O at 1.88 Å, 2 Cl at 2.41 Å
Ni ×4 at 0.8050 0.2500 0.2549; neighbours 5 O at 1.87–1.90 Å, 1 Cl at 2.23 Å
Cl ×4 at 0.8250 0.2500 0.5289; neighbours 3 Ni at 2.23–2.41 Å
O ×4 at 0.8116 0.2500 0.0244; neighbours 3 Ni at 1.87 Å
O ×8 at 0.5510 0.4499 0.2741; neighbours 3 Ni at 1.87–1.90 Å
Volume 70.7 Å³ per formula unit, formation energy -0.776 eV/atom

Sm4Fe31Co3C6
Space group P1 (No. 1), 44 atoms in the conventional cell
Cell: a = 6.510 Å, b = 6.519 Å, c = 13.029 Å, α = 83.71 °, β = 83.71 °, γ = 83.71 °
Sm ×1 at 0.6554 0.6547 0.3277; neighbours 3 C at 2.51 Å, 17 Fe at 3.10–3.35 Å, 2 Co at 3.13 Å, 1 Sm at 3.86 Å
Sm ×1 at 0.6559 0.6550 0.8275; neighbours 3 C at 2.51 Å, 18 Fe at 3.10–3.35 Å, 1 Co at 3.14 Å, 1 Sm at 3.88 Å
Sm ×1 at 0.3450 0.3446 0.1727; neighbours 3 C at 2.51 Å, 16 Fe at 3.11–3.35 Å, 3 Co at 3.16–3.35 Å, 1 Sm at 3.86 Å
Sm ×1 at 0.3447 0.3441 0.6719; neighbours 3 C at 2.51 Å, 16 Fe at 3.10–3.35 Å, 3 Co at 3.16–3.35 Å, 1 Sm at 3.88 Å
Fe ×1 at 0.9044 0.9041 0.4522; neighbours 13 Fe at 2.38–2.74 Å, 1 Sm at 3.10 Å
Fe ×1 at 0.9044 0.9044 0.9522; neighbours 13 Fe at 2.38–2.74 Å, 1 Sm at 3.10 Å
Fe ×1 at 0.0950 0.0958 0.0478; neighbours 12 Fe at 2.38–2.74 Å, 1 Co at 2.64 Å, 1 Sm at 3.11 Å
Fe ×1 at 0.0949 0.0954 0.5475; neighbours 11 Fe at 2.38–2.74 Å, 2 Co at 2.64 Å, 1 Sm at 3.10 Å
Fe ×1 at 0.9998 0.0005 0.2506; neighbours 9 Fe at 2.44–2.67 Å, 1 Co at 2.47 Å, 2 Sm at 3.35 Å
Fe ×1 at 0.9995 0.0001 0.7500; neighbours 9 Fe at 2.44–2.66 Å, 1 Co at 2.47 Å, 2 Sm at 3.35 Å
Fe ×1 at 0.0001 0.5003 0.4999; neighbours 8 Fe at 2.44–2.66 Å, 2 Co at 2.47 Å, 2 Sm at 3.35 Å
Fe ×1 at 0.9994 0.5003 0.0002; neighbours 9 Fe at 2.44–2.66 Å, 1 Co at 2.47 Å, 2 Sm at 3.35 Å
Fe ×1 at 0.5004 0.0001 0.0001; neighbours 10 Fe at 2.44–2.67 Å, 2 Sm at 3.35 Å
Fe ×1 at 0.5008 0.0004 0.4999; neighbours 9 Fe at 2.44–2.67 Å, 1 Co at 2.47 Å, 2 Sm at 3.34 Å
Fe ×1 at 0.2833 0.7167 0.4997; neighbours 1 C at 1.88 Å, 9 Fe at 2.44–2.74 Å, 1 Co at 2.68 Å, 2 Sm at 3.14 Å
Fe ×1 at 0.2830 0.7162 0.0001; neighbours 1 C at 1.88 Å, 10 Fe at 2.44–2.74 Å, 2 Sm at 3.14 Å
Fe ×1 at 0.7167 0.0004 0.1420; neighbours 1 C at 1.88 Å, 9 Fe at 2.44–2.74 Å, 1 Co at 2.58 Å, 2 Sm at 3.14 Å
Fe ×1 at 0.7165 0.0003 0.6416; neighbours 1 C at 1.88 Å, 9 Fe at 2.44–2.74 Å, 1 Co at 2.58 Å, 2 Sm at 3.14 Å
Fe ×1 at 0.9999 0.2841 0.3585; neighbours 1 C at 1.88 Å, 8 Fe at 2.44–2.74 Å, 2 Co at 2.58–2.67 Å, 2 Sm at 3.13 Å
Fe ×1 at 0.9992 0.2837 0.8583; neighbours 1 C at 1.88 Å, 9 Fe at 2.45–2.74 Å, 1 Co at 2.68 Å, 2 Sm at 3.13 Å
Fe ×1 at 0.2834 0.0006 0.3583; neighbours 1 C at 1.88 Å, 9 Fe at 2.44–2.74 Å, 1 Co at 2.58 Å, 2 Sm at 3.14 Å
Fe ×1 at 0.2830 1.0000 0.8581; neighbours 1 C at 1.88 Å, 10 Fe at 2.44–2.74 Å, 2 Sm at 3.14 Å
Fe ×1 at 0.9993 0.7170 0.1420; neighbours 1 C at 1.88 Å, 9 Fe at 2.45–2.74 Å, 1 Co at 2.68 Å, 2 Sm at 3.13 Å
Fe ×1 at 0.9994 0.7164 0.6415; neighbours 1 C at 1.88 Å, 9 Fe at 2.44–2.74 Å, 1 Co at 2.67 Å, 2 Sm at 3.14 Å
Fe ×1 at 0.7164 0.2838 0.0002; neighbours 1 C at 1.88 Å, 9 Fe at 2.44–2.74 Å, 1 Co at 2.59 Å, 2 Sm at 3.14 Å
Fe ×1 at 0.7170 0.2841 0.4998; neighbours 1 C at 1.88 Å, 8 Fe at 2.44–2.74 Å, 2 Co at 2.58–2.68 Å, 2 Sm at 3.13 Å
Fe ×1 at 0.3412 0.3414 0.9278; neighbours 1 C at 1.92 Å, 9 Fe at 2.48–2.69 Å, 3 Sm at 3.13–3.33 Å
Fe ×1 at 0.3412 0.8558 0.1709; neighbours 1 C at 1.92 Å, 9 Fe at 2.48–2.69 Å, 3 Sm at 3.13–3.33 Å
Fe ×1 at 0.3413 0.8555 0.6705; neighbours 1 C at 1.92 Å, 9 Fe at 2.48–2.69 Å, 3 Sm at 3.14–3.33 Å
Fe ×1 at 0.1453 0.6576 0.3287; neighbours 1 C at 1.92 Å, 8 Fe at 2.48–2.68 Å, 1 Co at 2.61 Å, 3 Sm at 3.12–3.32 Å
Fe ×1 at 0.1442 0.6573 0.8286; neighbours 1 C at 1.92 Å, 9 Fe at 2.49–2.68 Å, 3 Sm at 3.13–3.33 Å
Fe ×1 at 0.6578 0.6581 0.0730; neighbours 1 C at 1.92 Å, 8 Fe at 2.48–2.69 Å, 1 Co at 2.61 Å, 3 Sm at 3.12–3.31 Å
Fe ×1 at 0.6574 0.6575 0.5723; neighbours 1 C at 1.92 Å, 8 Fe at 2.48–2.68 Å, 1 Co at 2.61 Å, 3 Sm at 3.12–3.32 Å
Fe ×1 at 0.6581 0.1467 0.3291; neighbours 1 C at 1.92 Å, 7 Fe at 2.48–2.69 Å, 2 Co at 2.60 Å, 3 Sm at 3.12–3.31 Å
Fe ×1 at 0.6579 0.1455 0.8290; neighbours 1 C at 1.92 Å, 8 Fe at 2.48–2.69 Å, 1 Co at 2.61 Å, 3 Sm at 3.13–3.32 Å
Co ×1 at 0.8599 0.3416 0.1710; neighbours 1 C at 1.89 Å, 9 Fe at 2.47–2.68 Å, 3 Sm at 3.13–3.35 Å
Co ×1 at 0.8601 0.3415 0.6705; neighbours 1 C at 1.89 Å, 9 Fe at 2.47–2.68 Å, 3 Sm at 3.14–3.35 Å
Co ×1 at 0.3415 0.3415 0.4300; neighbours 1 C at 1.89 Å, 9 Fe at 2.47–2.68 Å, 3 Sm at 3.14–3.35 Å
C ×1 at 0.4995 0.4998 0.0001; neighbours 4 Fe at 1.88–1.92 Å, 2 Sm at 2.51 Å
C ×1 at 0.4989 0.4992 0.4997; neighbours 3 Fe at 1.88–1.92 Å, 1 Co at 1.89 Å, 2 Sm at 2.51 Å
C ×1 at 0.4998 0.0001 0.2500; neighbours 4 Fe at 1.88–1.92 Å, 2 Sm at 2.51 Å
C ×1 at 0.4996 0.9997 0.7499; neighbours 4 Fe at 1.88–1.92 Å, 2 Sm at 2.51 Å
C ×1 at 0.9997 0.4992 0.2494; neighbours 3 Fe at 1.88–1.92 Å, 1 Co at 1.89 Å, 2 Sm at 2.51 Å
C ×1 at 0.9997 0.4989 0.7494; neighbours 3 Fe at 1.88–1.92 Å, 1 Co at 1.89 Å, 2 Sm at 2.51 Å
Volume 543.6 Å³ per formula unit, formation energy -0.045 eV/atom

Na2ScSnP3O12
Space group Cc (No. 9), 76 atoms in the conventional cell
Cell: a = 15.229 Å, b = 8.729 Å, c = 8.897 Å, β = 124.32 °
Na ×4 at 0.0039 0.6036 0.7515; neighbours 8 O at 2.39–2.69 Å
Na ×4 at 0.2498 0.2459 0.4950; neighbours 6 O at 2.39–2.54 Å
Sc ×4 at 0.1048 0.2448 0.0628; neighbours 6 O at 1.99–2.12 Å
Sn ×4 at 0.8982 0.7546 0.9433; neighbours 6 O at 1.99–2.06 Å
P ×4 at 0.1454 0.3883 0.7404; neighbours 4 O at 1.51–1.56 Å
P ×4 at 0.9966 0.9531 0.7500; neighbours 4 O at 1.50–1.56 Å
P ×4 at 0.8594 0.3964 0.7664; neighbours 4 O at 1.50–1.55 Å
O ×4 at 0.1275 0.3525 0.8872; neighbours 1 P at 1.51 Å, 1 Sc at 2.01 Å, 1 Na at 2.69 Å
O ×4 at 0.0516 0.0533 0.9157; neighbours 1 P at 1.50 Å, 1 Sc at 1.99 Å
O ×4 at 0.9550 0.3445 0.9487; neighbours 1 P at 1.51 Å, 1 Sc at 2.09 Å, 1 Na at 2.40 Å
O ×4 at 0.8767 0.6342 0.1130; neighbours 1 P at 1.55 Å, 1 Sn at 2.01 Å, 1 Na at 2.62 Å
O ×4 at 0.9326 0.9536 0.0731; neighbours 1 P at 1.54 Å, 1 Sn at 1.99 Å
O ×4 at 0.0489 0.6707 0.0541; neighbours 1 P at 1.56 Å, 1 Sn at 2.06 Å, 1 Na at 2.45 Å
O ×4 at 0.7600 0.6751 0.2330; neighbours 1 P at 1.50 Å, 1 Sc at 2.05 Å, 1 Na at 2.50 Å
O ×4 at 0.0772 0.1522 0.2517; neighbours 1 P at 1.53 Å, 1 Sc at 2.11 Å, 2 Na at 2.41 Å
O ×4 at 0.1548 0.4384 0.2363; neighbours 1 P at 1.52 Å, 1 Sc at 2.12 Å, 2 Na at 2.41–2.54 Å
O ×4 at 0.2425 0.3080 0.7664; neighbours 1 P at 1.53 Å, 1 Sn at 2.03 Å, 1 Na at 2.54 Å
O ×4 at 0.9131 0.8480 0.7472; neighbours 1 P at 1.56 Å, 1 Sn at 2.05 Å, 2 Na at 2.39–2.53 Å
O ×4 at 0.8519 0.5738 0.7642; neighbours 1 P at 1.55 Å, 1 Sn at 2.06 Å, 2 Na at 2.39–2.49 Å
Volume 244.2 Å³ per formula unit, formation energy -2.714 eV/atom

LaCe
Space group R-3m (No. 166), 6 atoms in the conventional cell
Cell: a = 3.663 Å, c = 17.999 Å
La ×3 at 0.0000 0.0000 0.5000; neighbours 6 La at 3.66 Å, 6 Ce at 3.67 Å
Ce ×3 at 0.6667 0.3333 0.3333; neighbours 6 Ce at 3.66 Å, 6 La at 3.67 Å
Volume 69.7 Å³ per formula unit, formation energy 0.022 eV/atom
Same arrangement of atoms: NiPt, ErTh, FeRh, RhPd

SrH2I2O
Space group Pnma (No. 62), 24 atoms in the conventional cell
Cell: a = 12.231 Å, b = 4.472 Å, c = 9.688 Å
Sr ×4 at 0.6949 0.2500 0.8792; neighbours 2 O at 2.67 Å, 7 I at 3.38–3.63 Å
H ×4 at 0.8639 0.7500 0.8015; neighbours 1 O at 0.97 Å
H ×4 at 0.8626 0.7500 0.9593; neighbours 1 O at 0.97 Å
I ×4 at 0.6020 0.7500 0.1150; neighbours 4 Sr at 3.39–3.63 Å
I ×4 at 0.6082 0.7500 0.6418; neighbours 3 Sr at 3.38–3.50 Å
O ×4 at 0.8143 0.7500 0.8798; neighbours 2 H at 0.97 Å, 2 Sr at 2.67 Å
Volume 132.5 Å³ per formula unit, formation energy -1.586 eV/atom

Na4CaScP3O12
Space group R3c (No. 161), 126 atoms in the conventional cell
Cell: a = 9.222 Å, c = 21.454 Å
Na ×18 at 0.9715 0.6688 0.9119; neighbours 7 O at 2.33–2.96 Å
Na ×6 at 0.6667 0.3333 0.8296; neighbours 6 O at 2.41–2.45 Å
Ca ×6 at 0.6667 0.3333 0.6814; neighbours 6 O at 2.20–2.30 Å
Sc ×6 at 0.6667 0.3333 0.9821; neighbours 6 O at 2.09–2.15 Å
P ×18 at 0.6338 0.6555 0.9181; neighbours 4 O at 1.51–1.56 Å
O ×18 at 0.8843 0.3228 0.6454; neighbours 1 P at 1.51 Å, 1 Ca at 2.20 Å, 1 Na at 2.33 Å
O ×18 at 0.4595 0.3143 0.0293; neighbours 1 P at 1.56 Å, 1 Sc at 2.09 Å, 2 Na at 2.76–2.96 Å
O ×18 at 0.6682 0.1431 0.7500; neighbours 1 P at 1.53 Å, 1 Ca at 2.30 Å, 3 Na at 2.43–2.68 Å
O ×18 at 0.6488 0.4954 0.9141; neighbours 1 P at 1.55 Å, 1 Sc at 2.15 Å, 3 Na at 2.41–2.58 Å
Volume 263.3 Å³ per formula unit, formation energy -2.884 eV/atom
Same arrangement of atoms: Na4YNbSi3O12, Na4MgInP3O12, Na4CaAlP3O12, Na4ZnGaP3O12